# Relaxed crystal structures (calculated, ±0.05 eV/atom)

Li5Mn3Sn2O10
Space group P-1 (No. 2), 20 atoms in the conventional cell
Cell: a = 5.253 Å, b = 5.254 Å, c = 7.955 Å, α = 101.28 °, β = 107.26 °, γ = 101.29 °
Li ×1 at 0.5000 0.5000 0.5000; neighbours 6 O at 2.05–2.37 Å
Li ×2 at 0.0907 0.7645 0.5985; neighbours 6 O at 2.00–2.33 Å
Li ×2 at 0.7188 0.6108 0.2272; neighbours 6 O at 2.07–2.44 Å
Mn ×1 at 0.5000 0.0000 0.0000; neighbours 6 O at 1.95–2.30 Å
Mn ×2 at 0.1087 0.3081 0.1036; neighbours 6 O at 2.12–2.22 Å
Sn ×2 at 0.2939 0.9003 0.3062; neighbours 6 O at 2.01–2.10 Å
O ×2 at 0.9196 0.9457 0.1591; neighbours 1 Sn at 2.05 Å, 2 Li at 2.12–2.23 Å, 3 Mn at 2.16–2.30 Å
O ×2 at 0.3133 0.6862 0.0600; neighbours 3 Mn at 1.96–2.22 Å, 1 Sn at 2.10 Å, 2 Li at 2.31–2.44 Å
O ×2 at 0.6737 0.8519 0.4526; neighbours 2 Sn at 2.04–2.08 Å, 4 Li at 2.05–2.33 Å
O ×2 at 0.5056 0.7823 0.7737; neighbours 2 Mn at 1.95–2.16 Å, 1 Sn at 2.10 Å, 3 Li at 2.17–2.37 Å
O ×2 at 0.1049 0.5581 0.3465; neighbours 4 Li at 2.00–2.19 Å, 1 Sn at 2.01 Å, 1 Mn at 2.12 Å
Volume 198.0 Å³ per formula unit, formation energy -2.129 eV/atom

---

ErCu
Space group Pm-3m (No. 221), 2 atoms in the conventional cell
Cell: a = 3.412 Å
Er ×1 at 0.5000 0.5000 0.5000; neighbours 8 Cu at 2.95 Å, 6 Er at 3.41 Å
Cu ×1 at 0.0000 0.0000 0.0000; neighbours 8 Er at 2.95 Å
Volume 39.7 Å³ per formula unit, formation energy -0.255 eV/atom
Same arrangement of atoms: AuAl, SmAu, HoBi, MgSm

---

Y2OsB6
Space group Pbam (No. 55), 36 atoms in the conventional cell
Cell: a = 9.124 Å, b = 11.489 Å, c = 3.637 Å
Y ×4 at 0.3220 0.9138 0.0000; neighbours 14 B at 2.71–2.80 Å, 3 Os at 3.07–3.18 Å, 6 Y at 3.44–3.80 Å
Y ×4 at 0.9436 0.8732 0.0000; neighbours 12 B at 2.59–2.61 Å, 2 Os at 2.85 Å, 6 Y at 3.09–3.64 Å
B ×4 at 0.5535 0.9329 0.5000; neighbours 3 B at 1.77–1.83 Å, 2 Os at 2.35 Å, 4 Y at 2.77–2.80 Å
B ×4 at 0.7473 0.9199 0.5000; neighbours 3 B at 1.77–1.83 Å, 2 Os at 2.37 Å, 4 Y at 2.61–2.71 Å
B ×4 at 0.7904 0.7668 0.5000; neighbours 3 B at 1.72–1.86 Å, 2 Os at 2.38 Å, 4 Y at 2.60–2.77 Å
B ×4 at 0.6313 0.6859 0.5000; neighbours 3 B at 1.72–1.80 Å, 2 Os at 2.39 Å, 4 Y at 2.59–2.77 Å
B ×4 at 0.9828 0.7129 0.5000; neighbours 3 B at 1.79–1.86 Å, 2 Os at 2.33 Å, 4 Y at 2.61–2.75 Å
B ×4 at 0.6087 0.5302 0.5000; neighbours 2 B at 1.80–1.83 Å, 6 Y at 2.61–2.74 Å
Os ×4 at 0.6373 0.8213 0.0000; neighbours 10 B at 2.33–2.39 Å, 5 Y at 2.85–3.18 Å
Volume 95.3 Å³ per formula unit, formation energy -0.700 eV/atom

---

Li2CeO3
Space group Cmmm (No. 65), 12 atoms in the conventional cell
Cell: a = 4.467 Å, b = 9.478 Å, c = 3.508 Å
Li ×4 at 0.5000 0.3441 0.5000; neighbours 5 O at 1.89–2.29 Å
Ce ×2 at 0.5000 0.0000 0.0000; neighbours 6 O at 2.23 Å
O ×4 at 0.0000 0.3549 0.5000; neighbours 3 Li at 1.89–2.24 Å, 2 Ce at 2.23 Å
O ×2 at 0.5000 0.5000 0.0000; neighbours 2 Ce at 2.23 Å, 4 Li at 2.29 Å
Volume 74.2 Å³ per formula unit, formation energy -2.886 eV/atom